Relaxed crystal structures (computed, machine-learned potential, ±0.7 kcal/mol per atom)

ZnAs3OF18
Space group Pnma (No. 62), 92 atoms in the conventional cell
Cell: a = 9.830 Å, b = 13.773 Å, c = 9.301 Å
Zn ×4; neighbours 6 F at 2.00–2.04 Å
As ×8; neighbours 6 F at 1.69–1.77 Å
As ×4; neighbours 6 F at 1.69–1.77 Å
O ×4
F ×8; neighbours 1 As at 1.69 Å
F ×8; neighbours 1 As at 1.72 Å
F ×8; neighbours 1 As at 1.70 Å
F ×8; neighbours 1 As at 1.70 Å
F ×8; neighbours 1 As at 1.77 Å, 1 Zn at 2.00 Å
F ×4; neighbours 1 As at 1.70 Å
F ×4; neighbours 1 As at 1.77 Å
F ×8; neighbours 1 As at 1.77 Å, 1 Zn at 2.00 Å
F ×4; neighbours 1 As at 1.69 Å
F ×8; neighbours 1 As at 1.76 Å, 1 Zn at 2.04 Å
F ×4; neighbours 1 As at 1.69 Å
Volume 314.8 Å³ per formula unit, formation energy -1060 kcal/mol

PbAsF7
Space group P-1 (No. 2), 18 atoms in the conventional cell
Cell: a = 4.627 Å, b = 7.198 Å, c = 7.419 Å, α = 105.99 °, β = 101.33 °, γ = 90.65 °
As ×2; neighbours 6 F at 1.71–1.73 Å
Pb ×2; neighbours 7 F at 2.26–2.96 Å
F ×2; neighbours 1 As at 1.73 Å, 1 Pb at 2.61 Å
F ×2; neighbours 1 As at 1.72 Å
F ×2; neighbours 1 As at 1.71 Å, 1 Pb at 2.82 Å
F ×2; neighbours 1 As at 1.72 Å, 1 Pb at 2.66 Å
F ×2; neighbours 3 Pb at 2.26–2.49 Å
F ×2; neighbours 1 As at 1.72 Å
F ×2; neighbours 1 As at 1.73 Å, 1 Pb at 2.96 Å
Volume 116.2 Å³ per formula unit, formation energy -490 kcal/mol

AsS4F6
Space group P2_1/c (No. 14), 176 atoms in the conventional cell
Cell: a = 14.829 Å, b = 13.306 Å, c = 16.006 Å, β = 108.64 °
As ×4; neighbours 6 F at 1.71–1.74 Å
As ×4; neighbours 6 F at 1.72 Å
As ×4; neighbours 6 F at 1.71–1.73 Å
As ×4; neighbours 6 F at 1.71–1.74 Å
S ×4; neighbours 2 S at 2.04 Å
S ×4; neighbours 2 S at 2.03–2.05 Å
S ×4; neighbours 2 S at 2.03 Å
S ×4; neighbours 2 S at 2.04 Å
S ×4; neighbours 2 S at 2.04 Å
S ×4; neighbours 2 S at 2.05 Å
S ×4; neighbours 2 S at 2.02–2.05 Å
S ×4; neighbours 2 S at 2.02–2.04 Å
S ×4; neighbours 2 S at 2.04–2.06 Å
S ×4; neighbours 2 S at 2.03–2.06 Å
S ×4; neighbours 2 S at 2.03 Å
S ×4; neighbours 2 S at 2.03 Å
S ×4; neighbours 2 S at 2.04 Å
S ×4; neighbours 2 S at 2.03–2.06 Å
S ×4; neighbours 2 S at 2.03–2.05 Å
S ×4; neighbours 2 S at 2.04 Å
F ×4; neighbours 1 As at 1.71 Å
F ×4; neighbours 1 As at 1.73 Å
F ×4; neighbours 1 As at 1.72 Å
F ×4; neighbours 1 As at 1.72 Å
F ×4; neighbours 1 As at 1.73 Å
F ×4; neighbours 1 As at 1.74 Å
F ×4; neighbours 1 As at 1.72 Å
F ×4; neighbours 1 As at 1.73 Å
F ×4; neighbours 1 As at 1.73 Å
F ×4; neighbours 1 As at 1.72 Å
F ×4; neighbours 1 As at 1.72 Å
F ×4; neighbours 1 As at 1.72 Å
F ×4; neighbours 1 As at 1.73 Å
F ×4; neighbours 1 As at 1.73 Å
F ×4; neighbours 1 As at 1.72 Å
F ×4; neighbours 1 As at 1.72 Å
F ×4; neighbours 1 As at 1.73 Å
F ×4; neighbours 1 As at 1.71 Å
F ×4; neighbours 1 As at 1.73 Å
F ×4; neighbours 1 As at 1.72 Å
F ×4; neighbours 1 As at 1.74 Å
F ×4; neighbours 1 As at 1.73 Å
F ×4; neighbours 1 As at 1.73 Å
F ×4; neighbours 1 As at 1.71 Å
Volume 187.0 Å³ per formula unit, formation energy -368 kcal/mol

AsTe2Se3F6
Space group Pbcn (No. 60), 96 atoms in the conventional cell
Cell: a = 14.543 Å, b = 10.482 Å, c = 13.398 Å
Te ×8; neighbours 2 Se at 2.58 Å
Te ×8; neighbours 1 Se at 2.47 Å
As ×8; neighbours 6 F at 1.71–1.73 Å
Se ×8; neighbours 2 Se at 2.30–2.35 Å
Se ×8; neighbours 1 Se at 2.30 Å, 1 Te at 2.59 Å
Se ×8; neighbours 2 Te at 2.47–2.58 Å
F ×8; neighbours 1 As at 1.72 Å
F ×8; neighbours 1 As at 1.71 Å
F ×8; neighbours 1 As at 1.73 Å
F ×8; neighbours 1 As at 1.73 Å
F ×8; neighbours 1 As at 1.73 Å
F ×8; neighbours 1 As at 1.72 Å
Volume 255.3 Å³ per formula unit, formation energy -385 kcal/mol

AsTeSe2F6
Space group Pna2_1 (No. 33), 160 atoms in the conventional cell
Cell: a = 23.461 Å, b = 8.575 Å, c = 14.784 Å
Te ×4; neighbours 2 Se at 2.52–2.56 Å
Te ×4; neighbours 2 Se at 2.52–2.55 Å
Te ×4; neighbours 2 Se at 2.51–2.54 Å
Te ×4; neighbours 2 Se at 2.51–2.55 Å
As ×4; neighbours 6 F at 1.72–1.74 Å
As ×4; neighbours 6 F at 1.71–1.74 Å
As ×4; neighbours 6 F at 1.71–1.74 Å
As ×4; neighbours 6 F at 1.71–1.74 Å
Se ×4; neighbours 2 Se at 2.30 Å
Se ×4; neighbours 2 Te at 2.51 Å
Se ×4; neighbours 2 Se at 2.30 Å
Se ×4; neighbours 1 Se at 2.30 Å, 1 Te at 2.54 Å
Se ×4; neighbours 2 Te at 2.52 Å
Se ×4; neighbours 1 Se at 2.30 Å, 1 Te at 2.55 Å
Se ×4; neighbours 1 Se at 2.30 Å, 1 Te at 2.56 Å
Se ×4; neighbours 1 Se at 2.31 Å, 1 Te at 2.55 Å
F ×4; neighbours 1 As at 1.71 Å
F ×4; neighbours 1 As at 1.71 Å
F ×4; neighbours 1 As at 1.71 Å
F ×4; neighbours 1 As at 1.72 Å
F ×4; neighbours 1 As at 1.72 Å
F ×4; neighbours 1 As at 1.72 Å
F ×4; neighbours 1 As at 1.74 Å
F ×4; neighbours 1 As at 1.73 Å
F ×4; neighbours 1 As at 1.73 Å
F ×4; neighbours 1 As at 1.73 Å
F ×4; neighbours 1 As at 1.72 Å
F ×4; neighbours 1 As at 1.73 Å
F ×4; neighbours 1 As at 1.74 Å
F ×4; neighbours 1 As at 1.72 Å
F ×4; neighbours 1 As at 1.72 Å
F ×4; neighbours 1 As at 1.72 Å
F ×4; neighbours 1 As at 1.74 Å
F ×4; neighbours 1 As at 1.72 Å
F ×4; neighbours 1 As at 1.74 Å
F ×4; neighbours 1 As at 1.73 Å
F ×4; neighbours 1 As at 1.74 Å
F ×4; neighbours 1 As at 1.72 Å
F ×4; neighbours 1 As at 1.71 Å
F ×4; neighbours 1 As at 1.72 Å
Volume 185.9 Å³ per formula unit, formation energy -383 kcal/mol

AsTeSe4F6
Space group Pbcn (No. 60), 192 atoms in the conventional cell
Cell: a = 15.956 Å, b = 13.094 Å, c = 18.549 Å
Te ×8; neighbours 3 Se at 2.56–2.58 Å
Te ×8; neighbours 3 Se at 2.57 Å
As ×8; neighbours 6 F at 1.71–1.74 Å
As ×8; neighbours 6 F at 1.71–1.74 Å
Se ×8; neighbours 1 Se at 2.29 Å, 1 Te at 2.57 Å
Se ×8; neighbours 1 Se at 2.28 Å, 1 Te at 2.58 Å
Se ×8; neighbours 1 Se at 2.30 Å, 1 Te at 2.58 Å
Se ×8; neighbours 1 Se at 2.29 Å, 1 Te at 2.56 Å
Se ×8; neighbours 1 Se at 2.29 Å, 1 Te at 2.58 Å
Se ×8; neighbours 2 Se at 2.30–2.34 Å
Se ×8; neighbours 1 Se at 2.28 Å, 1 Te at 2.58 Å
Se ×8; neighbours 2 Se at 2.29–2.34 Å
F ×8; neighbours 1 As at 1.73 Å
F ×8; neighbours 1 As at 1.74 Å
F ×8; neighbours 1 As at 1.73 Å
F ×8; neighbours 1 As at 1.72 Å
F ×8; neighbours 1 As at 1.74 Å
F ×8; neighbours 1 As at 1.72 Å
F ×8; neighbours 1 As at 1.71 Å
F ×8; neighbours 1 As at 1.71 Å
F ×8; neighbours 1 As at 1.73 Å
F ×8; neighbours 1 As at 1.73 Å
F ×8; neighbours 1 As at 1.74 Å
F ×8; neighbours 1 As at 1.72 Å
Volume 242.2 Å³ per formula unit, formation energy -385 kcal/mol